## Crystal structures (computed, ±1.2 kcal/mol per atom)

CsCa3
Space group I4/mmm (No. 139), 8 atoms in the conventional cell
Cell: a = 6.156 Å, c = 10.877 Å
Cs ×2 at 0.0000 0.0000 0.0000; neighbours 12 Ca at 4.11–4.35 Å
Ca ×4 at 0.0000 0.5000 0.2500; neighbours 8 Ca at 4.11–4.35 Å, 4 Cs at 4.11 Å
Ca ×2 at 0.0000 0.0000 0.5000; neighbours 8 Ca at 4.11 Å, 4 Cs at 4.35 Å
Volume 206.1 Å³ per formula unit, formation energy 21 kcal/mol

---

Pm2PtCu
Space group Fm-3m (No. 225), 16 atoms in the conventional cell
Cell: a = 7.037 Å
Pm ×8 at 0.7500 0.7500 0.2500; neighbours 4 Pt at 3.05 Å, 4 Cu at 3.05 Å, 6 Pm at 3.52 Å
Cu ×4 at 0.5000 0.5000 0.5000; neighbours 8 Pm at 3.05 Å
Pt ×4 at 0.0000 0.0000 0.0000; neighbours 8 Pm at 3.05 Å
Volume 87.1 Å³ per formula unit, formation energy -60 kcal/mol
Same arrangement of atoms: Dy2AgAu, LiEr2Os, LiAg2Al, Nd2AgIn

---

## Crystal structures (±0.05 eV per atom)

B
Space group C2/m (No. 12), 24 atoms in the conventional cell
Cell: a = 8.166 Å, b = 7.607 Å, c = 4.684 Å, β = 115.35 °
B ×4 at 0.2028 0.0000 0.6967; neighbours 3 B at 1.64–1.68 Å
B ×8 at 0.6075 0.3759 0.0072; neighbours 6 B at 1.70–1.89 Å
B ×4 at 0.0876 0.0000 0.3003; neighbours 5 B at 1.68–1.88 Å
B ×8 at 0.2687 0.1884 0.8819; neighbours 4 B at 1.58–1.73 Å
Volume 11.0 Å³ per formula unit, formation energy 0.57 eV per formula unit

Hf3C
Space group Immm (No. 71), 8 atoms in the conventional cell
Cell: a = 3.291 Å, b = 4.511 Å, c = 9.714 Å
Hf ×2 at 0.5000 0.0000 0.5000; neighbours 2 C at 2.26 Å, 12 Hf at 3.19–3.31 Å
Hf ×4 at 0.5000 0.0000 0.8407; neighbours 2 C at 2.26 Å, 12 Hf at 3.10–3.31 Å
C ×2 at 0.5000 0.5000 0.5000; neighbours 6 Hf at 2.26 Å
Volume 72.1 Å³ per formula unit, formation energy -2.09 eV per formula unit

MgCu5FeS4
Space group P1 (No. 1), 11 atoms in the conventional cell
Cell: a = 3.851 Å, b = 4.004 Å, c = 14.381 Å, α = 92.72 °, β = 91.12 °, γ = 117.55 °
Mg ×1 at 0.0931 0.3164 0.2015; neighbours 4 S at 2.41–2.47 Å
Fe ×1 at 0.2856 0.8650 0.9999; neighbours 3 S at 2.28–2.37 Å, 1 Cu at 2.51 Å
Cu ×1 at 0.3003 0.9833 0.6546; neighbours 2 S at 2.17 Å
Cu ×1 at 0.2697 0.4536 0.5257; neighbours 3 S at 2.28–2.31 Å
Cu ×1 at 0.3127 0.3743 0.8899; neighbours 3 S at 2.33–2.79 Å, 1 Fe at 2.51 Å
Cu ×1 at 0.2493 0.9247 0.3968; neighbours 2 S at 2.16 Å
Cu ×1 at 0.9425 0.7293 0.8130; neighbours 3 S at 2.26–2.43 Å
S ×1 at 0.9700 0.2418 0.0305; neighbours 3 Fe at 2.28–2.37 Å, 1 Cu at 2.38 Å, 1 Mg at 2.47 Å
S ×1 at 0.5937 0.0962 0.7912; neighbours 6 Cu at 2.17–2.79 Å
S ×1 at 0.4327 0.9785 0.2546; neighbours 1 Cu at 2.16 Å, 3 Mg at 2.41 Å
S ×1 at 0.9421 0.8120 0.5255; neighbours 5 Cu at 2.17–2.31 Å
Volume 196.2 Å³ per formula unit, formation energy -4.30 eV per formula unit

Mg7Bi
Space group P-6m2 (No. 187), 8 atoms in the conventional cell
Cell: a = 6.394 Å, c = 5.278 Å
Mg ×3 at 0.1678 0.3355 0.5000; neighbours 10 Mg at 3.18–3.22 Å, 2 Bi at 3.20 Å
Mg ×3 at 0.8382 0.1618 0.0000; neighbours 10 Mg at 3.10–3.29 Å, 2 Bi at 3.25 Å
Mg ×1 at 0.3333 0.6667 0.0000; neighbours 12 Mg at 3.20–3.21 Å
Bi ×1 at 0.6667 0.3333 0.5000; neighbours 12 Mg at 3.20–3.25 Å
Volume 186.9 Å³ per formula unit, formation energy -0.37 eV per formula unit
Same arrangement of atoms: Mg7Ni, Mg7Hf, Mg7Ga

Eu6Rh30P19
Space group P-3 (No. 147), 55 atoms in the conventional cell
Cell: a = 15.547 Å, c = 3.793 Å
Eu ×6 at 0.3933 0.2967 0.7499; neighbours 6 P at 2.97–3.00 Å, 12 Rh at 3.06–3.49 Å, 2 Eu at 3.79 Å
P ×6 at 0.1382 0.8824 0.7527; neighbours 7 Rh at 2.32–2.49 Å, 2 Eu at 2.99 Å
P ×6 at 0.4504 0.6825 0.7493; neighbours 6 Rh at 2.34–2.52 Å, 2 Eu at 2.97 Å
P ×6 at 0.4328 0.0619 0.7509; neighbours 7 Rh at 2.34–2.47 Å, 2 Eu at 2.99 Å
P ×1 at 0.0000 0.0000 0.5000; neighbours 6 Rh at 2.34 Å
Rh ×6 at 0.1541 0.7383 0.7477; neighbours 4 P at 2.34–2.47 Å, 5 Rh at 2.74–2.84 Å, 3 Eu at 3.06–3.38 Å
Rh ×6 at 0.1484 0.1246 0.7494; neighbours 4 P at 2.32–2.47 Å, 7 Rh at 2.77–2.87 Å, 1 Eu at 3.39 Å
Rh ×6 at 0.6515 0.4281 0.7514; neighbours 5 P at 2.36–2.52 Å, 6 Rh at 2.78–2.84 Å, 2 Eu at 3.48 Å
Rh ×6 at 0.4639 0.5379 0.7498; neighbours 4 P at 2.36–2.45 Å, 5 Rh at 2.74–2.84 Å, 3 Eu at 3.07–3.34 Å
Rh ×6 at 0.2752 0.0467 0.7527; neighbours 4 P at 2.34–2.49 Å, 5 Rh at 2.74–2.78 Å, 3 Eu at 3.06–3.37 Å
Volume 793.9 Å³ per formula unit, formation energy -49.46 eV per formula unit
Same arrangement of atoms: Sr6Rh30As19, U6Pt30Si19

La2SnSb4
Space group P2_1/c (No. 14), 14 atoms in the conventional cell
Cell: a = 7.885 Å, b = 6.763 Å, c = 9.288 Å, β = 121.53 °
La ×4 at 0.7848 0.2749 0.3998; neighbours 8 Sb at 3.15–3.53 Å, 2 Sn at 3.40–3.53 Å, 6 La at 4.20–5.13 Å
Sn ×2 at 0.5000 0.5000 0.0000; neighbours 4 Sb at 3.15–3.23 Å, 4 La at 3.40–3.53 Å
Sb ×4 at 0.0325 0.4817 0.2475; neighbours 1 Sb at 2.92 Å, 4 La at 3.15–3.27 Å
Sb ×4 at 0.2934 0.2385 0.6701; neighbours 1 Sb at 2.92 Å, 2 Sn at 3.15–3.23 Å, 4 La at 3.31–3.53 Å
Volume 211.1 Å³ per formula unit, formation energy -4.84 eV per formula unit